Relaxed crystal structures (calculated, machine-learned potential, ±3 kJ/mol per atom)

Ga3NO3
Space group P1 (No. 1), 28 atoms in the conventional cell
Cell: a = 6.072 Å, b = 8.242 Å, c = 8.303 Å, α = 60.58 °, β = 89.38 °, γ = 89.23 °
Ga ×1 at 0.5475 0.9079 0.2563; neighbours 4 O at 1.83–1.86 Å
Ga ×1 at 0.8462 0.5652 0.5048; neighbours 1 N at 1.82 Å, 3 O at 1.87–1.90 Å
Ga ×1 at 0.5370 0.2599 0.8302; neighbours 1 N at 1.79 Å, 3 O at 1.86–1.91 Å
Ga ×1 at 0.8460 0.9200 0.5719; neighbours 1 N at 1.81 Å, 3 O at 1.86–1.90 Å
Ga ×1 at 0.8480 0.5034 0.9200; neighbours 1 N at 1.82 Å, 3 O at 1.86–1.91 Å
Ga ×1 at 0.0463 0.0903 0.1671; neighbours 1 N at 1.83 Å, 3 O at 1.86–1.91 Å
Ga ×1 at 0.3358 0.4264 0.0843; neighbours 1 N at 1.83 Å, 3 O at 1.86–1.90 Å
Ga ×1 at 0.5428 0.8393 0.9046; neighbours 4 O at 1.83–1.86 Å
Ga ×1 at 0.0419 0.7440 0.0882; neighbours 1 N at 1.82 Å, 3 O at 1.86–1.91 Å
Ga ×1 at 0.3301 0.0908 0.4914; neighbours 1 N at 1.83 Å, 3 O at 1.87–1.93 Å
Ga ×1 at 0.3307 0.4880 0.4358; neighbours 2 N at 1.84 Å, 2 O at 1.91–1.92 Å
Ga ×1 at 0.0536 0.1686 0.7450; neighbours 2 N at 1.85 Å, 2 O at 1.88 Å
N ×1 at 0.0697 0.3442 0.0519; neighbours 3 Ga at 1.82 Å
N ×1 at 0.0673 0.0362 0.6176; neighbours 3 Ga at 1.81–1.86 Å
N ×1 at 0.0701 0.6174 0.3385; neighbours 3 Ga at 1.82–1.85 Å
N ×1 at 0.3024 0.3143 0.6824; neighbours 3 Ga at 1.79–1.85 Å
O ×1 at 0.5721 0.6528 0.3821; neighbours 3 Ga at 1.84–1.91 Å
O ×1 at 0.8006 0.9846 0.3217; neighbours 3 Ga at 1.85–1.90 Å
O ×1 at 0.8013 0.3204 0.6980; neighbours 3 Ga at 1.86–1.88 Å
O ×1 at 0.5493 0.9987 0.0027; neighbours 3 Ga at 1.86–1.91 Å
O ×1 at 0.0387 0.9989 0.0022; neighbours 3 Ga at 1.86–1.89 Å
O ×1 at 0.8563 0.6635 0.6656; neighbours 3 Ga at 1.86 Å
O ×1 at 0.5659 0.9585 0.6501; neighbours 3 Ga at 1.85–1.89 Å
O ×1 at 0.5752 0.3827 0.9673; neighbours 3 Ga at 1.87 Å
O ×1 at 0.3067 0.0054 0.3141; neighbours 3 Ga at 1.83–1.93 Å
O ×1 at 0.7999 0.6976 0.9786; neighbours 3 Ga at 1.86–1.91 Å
O ×1 at 0.3056 0.6854 0.9984; neighbours 3 Ga at 1.83–1.91 Å
O ×1 at 0.4166 0.3356 0.3293; neighbours 3 Ga at 1.86–1.92 Å
Volume 90.5 Å³ per formula unit, formation energy -1167 kJ/mol

---

Ga41N11O45
Space group Cm (No. 8), 194 atoms in the conventional cell
Cell: a = 10.116 Å, b = 5.853 Å, c = 33.589 Å, β = 95.68 °
Ga: neighbours 2 to 6 O at 1.79–2.25 Å, 0 to 2 N at 1.84–1.95 Å
N: neighbours 4 Ga at 1.84–1.95 Å
O: neighbours 3 to 4 Ga at 1.79–2.25 Å
Volume 989.5 Å³ per formula unit, formation energy -17109 kJ/mol